Nb2O5 polymorphs (calculated, ±5 kJ/mol)

a) P-1, 97.8 Å³ per formula unit, energy above the lowest 12.0 kJ/mol; a = 3.819 Å, b = 14.376 Å, c = 15.096 Å, α = 105.0 °, β = 97.3 °, γ = 97.5 °
   Nb: 6 O at 1.76–2.44 Å
   O: 2 to 4 Nb at 1.76–2.44 Å

b) P1, 94.7 Å³ per formula unit, energy above the lowest 18.0 kJ/mol; a = 7.681 Å, b = 11.204 Å, c = 11.331 Å, α = 88.0 °, β = 80.2 °, γ = 80.2 °
   Nb: 6 O at 1.77–2.36 Å
   O: 2 to 4 Nb at 1.77–2.36 Å

c) C2, 76.1 Å³ per formula unit, energy above the lowest 248.6 kJ/mol; a = 5.921 Å, b = 5.059 Å, c = 5.693 Å, β = 116.9 °
   Nb: 7 O at 1.87–2.30 Å
   O: 2 to 4 Nb at 1.87–2.30 Å

d) P2, 96.7 Å³ per formula unit, energy above the lowest 13.7 kJ/mol; a = 19.323 Å, b = 3.826 Å, c = 20.348 Å, β = 115.8 °
   Nb: 4 to 6 O at 1.76–2.46 Å
   O: 2 to 4 Nb at 1.76–2.46 Å

e) C2/c, 82.8 Å³ per formula unit, energy above the lowest 0.0 kJ/mol; a = 12.713 Å, b = 4.874 Å, c = 5.542 Å, β = 105.2 °
   Nb: 6 O at 1.79–2.20 Å
   O: 2 to 3 Nb at 1.79–2.20 Å

f) C2/m, 97.1 Å³ per formula unit, energy above the lowest 10.5 kJ/mol; a = 12.770 Å, b = 3.817 Å, c = 3.984 Å, β = 90.8 °
   Nb: 6 O at 1.76–2.22 Å
   O: 2 to 3 Nb at 1.76–2.22 Å

---

Nb2P3O12 polymorphs (±11 kJ/mol)

a) P2_1/c, 228.8 Å³ per formula unit, energy above the lowest 0.0 kJ/mol
   Nb: 6 O at 1.93–2.08 Å
   P: 4 O at 1.50–1.55 Å
   O: 1 P at 1.50–1.55 Å, 1 Nb at 1.93–2.08 Å

b) P-1, 240.9 Å³ per formula unit, energy above the lowest 1.2 kJ/mol
   Nb: 6 O at 1.92–2.07 Å
   P: 4 O at 1.50–1.55 Å
   O: 1 P at 1.50–1.55 Å, 1 Nb at 1.92–2.07 Å